## Relaxed crystal structures (computed, ±0.07 eV per atom)

### Ni3Sn
Space group Pmmn (No. 59), 8 atoms in the conventional cell, origin choice 2
Cell: a = 4.242 Å, b = 5.324 Å, c = 4.479 Å
Ni ×4 at 0.2500 0.4983 0.8272; neighbours 8 Ni at 2.53–2.69 Å, 4 Sn at 2.59–2.61 Å
Ni ×2 at 0.7500 0.2500 0.6940; neighbours 8 Ni at 2.53–2.69 Å, 4 Sn at 2.66–2.69 Å
Sn ×2 at 0.2500 0.2500 0.3250; neighbours 12 Ni at 2.59–2.69 Å
Volume 50.6 Å³ per formula unit, formation energy -0.99 eV per formula unit

### Co3Mn3Fe2O16
Space group Cm (No. 8), 48 atoms in the conventional cell
Cell: a = 9.651 Å, b = 5.590 Å, c = 8.520 Å, β = 90.38 °
Mn ×2 at 0.8331 0.0000 0.2117; neighbours 6 O at 1.87–1.90 Å
Mn ×4 at 0.4164 0.2485 0.7117; neighbours 6 O at 1.87–1.90 Å, 2 Mn at 2.78–2.81 Å
Fe ×2 at 0.6640 0.0000 0.4870; neighbours 6 O at 1.85–1.89 Å
Fe ×2 at 0.3317 0.0000 0.9901; neighbours 6 O at 1.84–1.91 Å
Co ×4 at 0.5849 0.2478 0.2082; neighbours 6 O at 1.86–1.88 Å
Co ×2 at 0.1688 0.0000 0.7087; neighbours 6 O at 1.87–1.89 Å
O ×4 at 0.5839 0.2473 0.5976; neighbours 1 Fe at 1.85 Å, 1 Co at 1.89 Å, 1 Mn at 1.89 Å
O ×2 at 0.5207 0.0000 0.3376; neighbours 1 Fe at 1.87 Å, 2 Co at 1.88 Å
O ×2 at 0.6672 0.0000 0.0972; neighbours 2 Co at 1.86 Å, 1 Mn at 1.87 Å
O ×2 at 0.0022 0.0000 0.3190; neighbours 1 Mn at 1.87 Å, 2 Co at 1.88 Å
O ×2 at 0.0009 0.0000 0.8214; neighbours 2 Mn at 1.87 Å, 1 Co at 1.89 Å
O ×4 at 0.7393 0.2213 0.3427; neighbours 1 Co at 1.88 Å, 1 Fe at 1.89 Å, 1 Mn at 1.90 Å
O ×2 at 0.1672 0.0000 0.1002; neighbours 1 Fe at 1.85 Å, 2 Co at 1.86 Å
O ×2 at 0.8308 0.0000 0.5984; neighbours 1 Fe at 1.86 Å, 2 Mn at 1.89 Å
O ×4 at 0.2587 0.2190 0.8421; neighbours 1 Co at 1.88 Å, 1 Fe at 1.89 Å, 1 Mn at 1.90 Å
O ×2 at 0.3350 0.0000 0.5969; neighbours 2 Mn at 1.87 Å, 1 Co at 1.87 Å
O ×4 at 0.4152 0.2461 0.0991; neighbours 1 Fe at 1.84 Å, 1 Co at 1.88 Å, 1 Mn at 1.89 Å
O ×2 at 0.4815 0.0000 0.8450; neighbours 2 Mn at 1.90 Å, 1 Fe at 1.91 Å
Volume 229.8 Å³ per formula unit, formation energy -31.74 eV per formula unit

### NbRu
Space group P4/mmm (No. 123), 2 atoms in the conventional cell
Cell: a = 3.037 Å, c = 3.385 Å
Nb ×1 at 0.0000 0.0000 0.0000; neighbours 8 Ru at 2.73 Å, 6 Nb at 3.04–3.38 Å
Ru ×1 at 0.5000 0.5000 0.5000; neighbours 8 Nb at 2.73 Å, 6 Ru at 3.04–3.38 Å
Volume 31.2 Å³ per formula unit, formation energy -0.44 eV per formula unit
Same arrangement of atoms: TiRh

### Li3FeV2O6
Space group C2/m (No. 12), 24 atoms in the conventional cell
Cell: a = 12.815 Å, b = 2.911 Å, c = 5.866 Å, β = 103.75 °
Li ×2 at 0.5000 0.5000 0.0000; neighbours 6 O at 2.11–2.13 Å
Li ×4 at 0.3341 0.0000 0.6657; neighbours 6 O at 2.12 Å
V ×4 at 0.8331 0.5000 0.1660; neighbours 6 O at 2.01 Å
Fe ×2 at 0.5000 0.5000 0.5000; neighbours 6 O at 2.02–2.04 Å
O ×4 at 0.3363 0.5000 0.4037; neighbours 2 V at 2.01 Å, 1 Fe at 2.04 Å, 3 Li at 2.12 Å
O ×4 at 0.6710 0.5000 0.0725; neighbours 3 V at 2.01 Å, 3 Li at 2.13 Å
O ×4 at 0.5052 0.0000 0.7414; neighbours 1 V at 2.01 Å, 2 Fe at 2.02 Å, 3 Li at 2.11–2.13 Å
Volume 106.3 Å³ per formula unit, formation energy -28.00 eV per formula unit

### MgEr2Tc
Space group Fm-3m (No. 225), 16 atoms in the conventional cell
Cell: a = 7.018 Å
Er ×8 at 0.7500 0.7500 0.2500; neighbours 4 Mg at 3.04 Å, 4 Tc at 3.04 Å, 6 Er at 3.51 Å
Mg ×4 at 0.0000 0.0000 0.5000; neighbours 8 Er at 3.04 Å, 6 Tc at 3.51 Å
Tc ×4 at 0.0000 0.5000 0.5000; neighbours 8 Er at 3.04 Å, 6 Mg at 3.51 Å
Volume 86.4 Å³ per formula unit, formation energy -0.09 eV per formula unit
Same arrangement of atoms: MgTm2Os, ZrTaRu2, VRu2Si, MnCu2Al

### UH12C12As2O8
Space group P2_1/c (No. 14), 140 atoms in the conventional cell
Cell: a = 17.786 Å, b = 6.982 Å, c = 12.571 Å, β = 103.75 °
U ×4 at 0.2436 0.2850 0.3255; neighbours 7 O at 1.78–2.51 Å
As ×4 at 0.2192 0.9717 0.5508; neighbours 3 O at 1.65–1.76 Å, 1 C at 1.89 Å
As ×4 at 0.2817 0.7097 0.7560; neighbours 3 O at 1.66–1.78 Å, 1 C at 1.89 Å
H ×4 at 0.2670 0.5573 0.5282; neighbours 1 O at 0.97 Å
H ×4 at 0.2533 0.3549 0.5710; neighbours 1 O at 0.98 Å
H ×4 at 0.1298 0.8533 0.3314; neighbours 1 C at 1.08 Å
H ×4 at 0.9975 0.7155 0.2652; neighbours 1 C at 1.08 Å
H ×4 at 0.9169 0.6517 0.3950; neighbours 1 C at 1.08 Å
H ×4 at 0.9652 0.7221 0.5914; neighbours 1 C at 1.08 Å
H ×4 at 0.0967 0.8617 0.6598; neighbours 1 C at 1.08 Å
H ×4 at 0.4079 0.5114 0.6849; neighbours 1 C at 1.08 Å
H ×4 at 0.5488 0.4897 0.7628; neighbours 1 C at 1.08 Å
H ×4 at 0.6070 0.6395 0.9425; neighbours 1 C at 1.08 Å
H ×4 at 0.5257 0.8169 0.0419; neighbours 1 C at 1.08 Å
H ×4 at 0.3844 0.8504 0.9615; neighbours 1 C at 1.08 Å
C ×4 at 0.1205 0.8615 0.4991; neighbours 2 C at 1.39 Å, 1 As at 1.89 Å
C ×4 at 0.3885 0.6831 0.8190; neighbours 2 C at 1.39 Å, 1 As at 1.89 Å
C ×4 at 0.0939 0.8231 0.3878; neighbours 1 H at 1.08 Å, 2 C at 1.39 Å
C ×4 at 0.0201 0.7462 0.3510; neighbours 1 H at 1.08 Å, 2 C at 1.39 Å
C ×4 at 0.9744 0.7102 0.4245; neighbours 1 H at 1.08 Å, 2 C at 1.39 Å
C ×4 at 0.0018 0.7502 0.5356; neighbours 1 H at 1.08 Å, 2 C at 1.39 Å
C ×4 at 0.0752 0.8268 0.5739; neighbours 1 H at 1.08 Å, 2 C at 1.39 Å
C ×4 at 0.4337 0.5801 0.7622; neighbours 1 H at 1.08 Å, 2 C at 1.39 Å
C ×4 at 0.5128 0.5669 0.8065; neighbours 1 H at 1.08 Å, 2 C at 1.39 Å
C ×4 at 0.5456 0.6528 0.9070; neighbours 1 H at 1.08 Å, 2 C at 1.39 Å
C ×4 at 0.4997 0.7535 0.9633; neighbours 1 H at 1.08 Å, 2 C at 1.39 Å
C ×4 at 0.4204 0.7706 0.9190; neighbours 1 H at 1.08 Å, 2 C at 1.39 Å
O ×4 at 0.1434 0.2822 0.3250; neighbours 1 U at 1.78 Å
O ×4 at 0.3445 0.2926 0.3312; neighbours 1 U at 1.78 Å
O ×4 at 0.2730 0.4225 0.5151; neighbours 2 H at 0.97 Å, 1 U at 2.51 Å
O ×4 at 0.2636 0.0337 0.4544; neighbours 1 As at 1.65 Å, 1 U at 2.36 Å
O ×4 at 0.2172 0.1511 0.6369; neighbours 1 As at 1.66 Å, 1 U at 2.35 Å
O ×4 at 0.2810 0.7934 0.6221; neighbours 2 As at 1.76–1.78 Å
O ×4 at 0.2322 0.5073 0.7289; neighbours 1 As at 1.66 Å, 1 U at 2.36 Å
O ×4 at 0.2392 0.8766 0.8152; neighbours 1 As at 1.66 Å, 1 U at 2.37 Å
Volume 379.1 Å³ per formula unit, formation energy -24.17 eV per formula unit

### ScPd2Sn
Space group Fm-3m (No. 225), 16 atoms in the conventional cell
Cell: a = 6.481 Å
Sc ×4 at 0.0000 0.0000 0.5000; neighbours 8 Pd at 2.81 Å, 6 Sn at 3.24 Å
Sn ×4 at 0.0000 0.5000 0.5000; neighbours 8 Pd at 2.81 Å, 6 Sc at 3.24 Å
Pd ×8 at 0.7500 0.2500 0.2500; neighbours 4 Sn at 2.81 Å, 4 Sc at 2.81 Å, 6 Pd at 3.24 Å
Volume 68.0 Å³ per formula unit, formation energy -3.90 eV per formula unit
Same arrangement of atoms: CrMn2Si, MgRh2Zn, W2HgIn, Hf2ReCo

### DyRh2
Space group Fd-3m (No. 227), 24 atoms in the conventional cell, origin choice 2
Cell: a = 7.455 Å
Dy ×8 at 0.8750 0.3750 0.3750; neighbours 12 Rh at 3.09 Å, 4 Dy at 3.23 Å
Rh ×16 at 0.5000 0.0000 0.0000; neighbours 6 Rh at 2.64 Å, 6 Dy at 3.09 Å
Volume 51.8 Å³ per formula unit, formation energy -2.17 eV per formula unit
Same arrangement of atoms: Be2Ta, GdRh2, BaRh2, LuRh2